Cs2TlYM6 (Fm-3m), M = F, Br and I (calculated, machine-learned potential, ±0.03 eV per atom)

{"compound": "Cs2TlYF6", "a (Å)": "9.581", "volume per formula unit (Å³)": "219.9", "formation energy (eV per formula unit)": "-33.11"}
{"compound": "Cs2TlYBr6", "a (Å)": "11.733", "volume per formula unit (Å³)": "403.8", "formation energy (eV per formula unit)": "-18.82"}
{"compound": "Cs2TlYI6", "a (Å)": "12.491", "volume per formula unit (Å³)": "487.2", "formation energy (eV per formula unit)": "-14.80"}

---

R2WO4 (C2/m), R = K, Rb and Cs (±0.03 eV/atom)

| compound | a (Å) | b (Å) | c (Å) | β (°) | formation energy from the elements (eV/atom) |
| --- | --- | --- | --- | --- | --- |
| K2WO4 | 12.291 | 6.047 | 7.494 | 115.7 | -2.331 |
| Rb2WO4 | 12.762 | 6.204 | 7.823 | 115.8 | -2.330 |
| Cs2WO4 | 13.362 | 6.424 | 8.209 | 116.1 | -2.351 |

---

Z2YAuCl6 (Fm-3m), Z = K, Rb and Cs (±0.7 kcal/mol per atom)

- K2YAuCl6: a 10.535 Å, volume per formula unit 292.3 Å³, Z–Cl distance 3.73 Å, formation energy -435 kcal/mol
- Rb2YAuCl6: a 10.562 Å, volume per formula unit 294.6 Å³, Z–Cl distance 3.73 Å, formation energy -448 kcal/mol
- Cs2YAuCl6: a 10.622 Å, volume per formula unit 299.6 Å³, Z–Cl distance 3.76 Å, formation energy -464 kcal/mol

---

Cs2ZnZ4 (Pnma), Z = Cl, Br and I (±3 kJ/mol per atom)

compound,a (Å),b (Å),c (Å),volume per formula unit (Å³),energy of formation (kJ/mol)
Cs2ZnCl4,9.689,7.257,12.714,223.5,-1376
Cs2ZnBr4,10.115,7.607,13.258,255.0,-1172
Cs2ZnI4,10.708,8.174,14.248,311.8,-941